## Relaxed crystal structures (calculated, from a machine-learned potential, ±5 kJ/mol per atom)

Li9Co5Mn2O16
Space group Pm (No. 6), 32 atoms in the conventional cell
Cell: a = 9.405 Å, b = 2.813 Å, c = 9.907 Å, β = 101.06 °
Li ×1 at 0.9890 0.5000 0.7528; neighbours 6 O at 1.90–2.20 Å
Li ×1 at 0.9972 0.5000 0.2496; neighbours 6 O at 1.96–2.11 Å
Li ×1 at 0.7476 0.0000 0.6466; neighbours 6 O at 2.01–2.27 Å
Li ×1 at 0.7361 0.0000 0.1041; neighbours 6 O at 1.90–2.34 Å
Li ×1 at 0.5131 0.5000 0.4994; neighbours 6 O at 1.94–2.19 Å
Li ×1 at 0.5117 0.5000 0.9943; neighbours 6 O at 1.89–2.22 Å
Li ×1 at 0.2598 0.0000 0.8842; neighbours 6 O at 1.99–2.17 Å
Li ×1 at 0.2521 0.0000 0.3660; neighbours 6 O at 1.99–2.15 Å
Li ×1 at 0.7383 0.5000 0.8765; neighbours 6 O at 1.96–2.13 Å
Mn ×1 at 0.9940 0.0000 0.9952; neighbours 6 O at 1.77–2.01 Å, 2 Mn at 2.81 Å
Mn ×1 at 0.2513 0.5000 0.6237; neighbours 6 O at 1.87–1.92 Å, 2 Mn at 2.81 Å
Co ×1 at 0.9984 0.0000 0.5001; neighbours 6 O at 1.88–1.95 Å
Co ×1 at 0.7507 0.5000 0.3753; neighbours 6 O at 1.91–1.92 Å
Co ×1 at 0.5040 0.0000 0.7515; neighbours 6 O at 1.84–2.04 Å
Co ×1 at 0.5016 0.0000 0.2496; neighbours 6 O at 1.91 Å
Co ×1 at 0.2510 0.5000 0.1275; neighbours 6 O at 1.90–1.92 Å
O ×1 at 0.1222 0.5000 0.9520; neighbours 1 Co at 1.92 Å, 2 Mn at 1.95 Å, 3 Li at 2.11–2.12 Å
O ×1 at 0.1194 0.5000 0.4498; neighbours 1 Mn at 1.92 Å, 2 Co at 1.93 Å, 3 Li at 2.09–2.15 Å
O ×1 at 0.8902 0.0000 0.8258; neighbours 1 Mn at 1.77 Å, 5 Li at 1.90–2.13 Å
O ×1 at 0.8708 0.0000 0.3289; neighbours 3 Co at 1.88–1.91 Å, 3 Li at 2.09–2.34 Å
O ×1 at 0.6104 0.5000 0.6913; neighbours 2 Co at 1.89 Å, 4 Li at 1.94–2.01 Å
O ×1 at 0.6207 0.5000 0.2021; neighbours 3 Co at 1.91 Å, 3 Li at 2.12 Å
O ×1 at 0.3674 0.0000 0.0780; neighbours 3 Co at 1.90 Å, 3 Li at 1.99–2.22 Å
O ×1 at 0.3628 0.0000 0.5675; neighbours 2 Mn at 1.90 Å, 1 Co at 2.04 Å, 3 Li at 2.07–2.19 Å
O ×1 at 0.8827 0.5000 0.5496; neighbours 3 Co at 1.90–1.92 Å, 3 Li at 2.07–2.23 Å
O ×1 at 0.8900 0.5000 0.0588; neighbours 2 Mn at 1.89 Å, 4 Li at 1.96–2.13 Å
O ×1 at 0.6320 0.0000 0.4230; neighbours 3 Co at 1.91 Å, 3 Li at 2.03–2.27 Å
O ×1 at 0.6131 0.0000 0.9273; neighbours 1 Co at 1.84 Å, 5 Li at 1.89–1.96 Å
O ×1 at 0.3825 0.5000 0.3001; neighbours 3 Co at 1.91–1.92 Å, 3 Li at 2.05–2.12 Å
O ×1 at 0.3732 0.5000 0.7960; neighbours 1 Mn at 1.87 Å, 2 Co at 1.97 Å, 3 Li at 2.06–2.14 Å
O ×1 at 0.1344 0.0000 0.6757; neighbours 2 Mn at 1.92 Å, 1 Co at 1.95 Å, 3 Li at 2.17–2.20 Å
O ×1 at 0.1320 0.0000 0.1775; neighbours 2 Co at 1.92 Å, 3 Li at 1.99–2.11 Å, 1 Mn at 2.01 Å
Volume 257.3 Å³ per formula unit, formation energy -5821 kJ/mol

Li2Mn3B3O9
Space group P1 (No. 1), 34 atoms in the conventional cell
Cell: a = 6.124 Å, b = 8.119 Å, c = 8.520 Å, α = 116.39 °, β = 110.10 °, γ = 93.00 °
Li ×1 at 0.3604 0.3016 0.2836; neighbours 4 O at 1.92–2.10 Å
Li ×1 at 0.6090 0.9829 0.6903; neighbours 4 O at 1.91–2.00 Å
Li ×1 at 0.0756 0.9835 0.6884; neighbours 4 O at 1.92–2.00 Å
Li ×1 at 0.7821 0.7189 0.0230; neighbours 4 O at 1.87–2.07 Å
Mn ×1 at 0.1883 0.0098 0.3669; neighbours 5 O at 1.98–2.14 Å
Mn ×1 at 0.6666 0.0142 0.3246; neighbours 6 O at 2.09–2.46 Å
Mn ×1 at 0.0159 0.3853 0.9926; neighbours 5 O at 1.91–1.98 Å
Mn ×1 at 0.5198 0.3363 0.0065; neighbours 5 O at 2.03–2.23 Å
Mn ×1 at 0.8048 0.6078 0.6291; neighbours 5 O at 1.91–2.05 Å
Mn ×1 at 0.3289 0.6582 0.6923; neighbours 6 O at 2.10–2.34 Å
B ×1 at 0.4888 0.9944 0.9878; neighbours 3 O at 1.37–1.39 Å
B ×1 at 0.9908 0.9997 0.9865; neighbours 3 O at 1.36–1.40 Å
B ×1 at 0.0714 0.3303 0.6666; neighbours 3 O at 1.34–1.40 Å
B ×1 at 0.6027 0.3364 0.6723; neighbours 3 O at 1.35–1.39 Å
B ×1 at 0.4244 0.6683 0.3441; neighbours 3 O at 1.35–1.40 Å
B ×1 at 0.9195 0.6708 0.3415; neighbours 3 O at 1.36–1.40 Å
O ×1 at 0.1418 0.2645 0.7991; neighbours 1 B at 1.40 Å, 2 Mn at 1.95–2.23 Å, 1 Li at 2.00 Å
O ×1 at 0.6819 0.2633 0.7957; neighbours 1 B at 1.39 Å, 2 Mn at 1.98–2.21 Å, 1 Li at 2.00 Å
O ×1 at 0.0106 0.2148 0.4796; neighbours 1 B at 1.34 Å, 2 Mn at 2.09–2.16 Å
O ×1 at 0.5042 0.2244 0.4792; neighbours 1 B at 1.35 Å, 1 Li at 1.98 Å, 2 Mn at 2.14–2.17 Å
O ×1 at 0.5378 0.1750 0.1340; neighbours 1 B at 1.37 Å, 1 Li at 1.94 Å, 2 Mn at 2.03–2.46 Å
O ×1 at 0.0462 0.1942 0.0788; neighbours 1 B at 1.37 Å, 1 Li at 1.92 Å, 1 Mn at 1.98 Å
O ×1 at 0.0672 0.5206 0.7428; neighbours 1 B at 1.39 Å, 2 Mn at 1.92–2.17 Å
O ×1 at 0.6340 0.5318 0.7528; neighbours 1 B at 1.39 Å, 1 Li at 1.93 Å, 2 Mn at 1.96–2.20 Å
O ×1 at 0.4817 0.5952 0.4696; neighbours 1 B at 1.40 Å, 2 Mn at 1.94–2.27 Å, 1 Li at 2.10 Å
O ×1 at 0.9606 0.6034 0.4688; neighbours 1 B at 1.38 Å, 2 Mn at 1.91–2.26 Å
O ×1 at 0.3378 0.5342 0.1512; neighbours 1 B at 1.38 Å, 2 Mn at 1.91–2.17 Å
O ×1 at 0.8615 0.5480 0.1470; neighbours 1 B at 1.40 Å, 2 Mn at 1.95–2.20 Å, 1 Li at 2.07 Å
O ×1 at 0.3913 0.9516 0.7968; neighbours 1 B at 1.39 Å, 2 Li at 1.92 Å, 1 Mn at 2.10 Å
O ×1 at 0.8824 0.8973 0.7859; neighbours 1 B at 1.40 Å, 2 Li at 1.91 Å, 1 Mn at 2.05 Å
O ×1 at 0.4546 0.8569 0.4098; neighbours 1 B at 1.35 Å, 1 Li at 1.96 Å, 2 Mn at 2.13–2.27 Å
O ×1 at 0.9320 0.8575 0.4017; neighbours 1 B at 1.36 Å, 1 Li at 2.00 Å, 2 Mn at 2.13–2.22 Å
O ×1 at 0.5349 0.8496 0.0261; neighbours 1 B at 1.37 Å, 1 Li at 1.89 Å, 2 Mn at 2.09–2.34 Å
O ×1 at 0.0403 0.9031 0.0851; neighbours 1 B at 1.36 Å, 1 Li at 1.87 Å, 1 Mn at 1.98 Å
Volume 172.8 Å³ per formula unit, formation energy -3920 kJ/mol

Os2Si3
Space group P-4c2 (No. 116), 20 atoms in the conventional cell
Cell: a = 5.597 Å, c = 8.880 Å
Si ×4 at 0.3313 0.3313 0.7500; neighbours 5 Os at 2.35–2.62 Å
Si ×8 at 0.7074 0.1445 0.5901; neighbours 5 Os at 2.31–2.88 Å
Os ×2 at 0.5000 0.5000 0.5000; neighbours 8 Si at 2.44–2.59 Å, 4 Os at 3.02 Å
Os ×2 at 0.0000 0.0000 0.7500; neighbours 6 Si at 2.31–2.62 Å, 4 Os at 3.00 Å
Os ×4 at 0.5000 0.0000 0.8725; neighbours 8 Si at 2.35–2.88 Å, 4 Os at 3.00–3.02 Å
Volume 69.5 Å³ per formula unit, formation energy -172 kJ/mol